## Polymorphs of LiLu2W2Cl2O8 (computed, machine-learned potential, ±7 meV/atom)

a) P1, 225.3 Å³ per formula unit, energy above the lowest 3 meV/atom; a = 5.839 Å, b = 6.646 Å, c = 6.751 Å, α = 69.9 °, β = 68.3 °, γ = 74.1 °
   Li: 3 O at 2.02–2.35 Å, 2 Cl at 2.44–2.50 Å
   Lu: 5 O at 2.13–2.30 Å, 2 Cl at 2.67–2.85 Å
   W: 5 O at 1.76–2.33 Å
   Cl: 1 Li at 2.44–2.50 Å, 2 Lu at 2.67–2.85 Å
   O: 1 to 2 W at 1.76–2.33 Å, 0 to 1 Li at 2.02–2.35 Å, 1 to 2 Lu at 2.13–2.30 Å

b) P1, 230.6 Å³ per formula unit, energy above the lowest 0 meV/atom; a = 6.246 Å, b = 6.319 Å, c = 6.714 Å, α = 72.0 °, β = 76.5 °, γ = 67.3 °
   Li: 2 O at 1.97–2.06 Å, 2 Cl at 2.35–2.46 Å
   Lu: 6 O at 2.20–2.53 Å, 2 Cl at 2.72–3.00 Å
   W: 4 O at 1.75–1.92 Å
   Cl: 1 Li at 2.35–2.46 Å, 2 Lu at 2.72–3.00 Å
   O: 1 W at 1.75–1.92 Å, 1 to 2 Lu at 2.20–2.53 Å, 0 to 1 Li at 1.97–2.06 Å

c) P1, 239.9 Å³ per formula unit, energy above the lowest 33 meV/atom; a = 6.323 Å, b = 6.367 Å, c = 6.830 Å, α = 75.9 °, β = 75.8 °, γ = 65.8 °
   Li: 3 O at 1.93–2.31 Å, 2 Cl at 2.30 Å
   Lu: 6 O at 2.18–2.66 Å, 1 to 2 Cl at 2.70–2.88 Å
   W: 4 O at 1.76–1.95 Å, 0 to 1 Cl at 3.19 Å
   Cl: 1 Li at 2.30 Å, 1 to 2 Lu at 2.70–2.88 Å, 0 to 1 W at 3.19 Å
   O: 1 W at 1.76–1.95 Å, 1 to 2 Lu at 2.18–2.66 Å, 0 to 1 Li at 1.93–2.31 Å

## Polymorphs of Lu2WO6

a) C2/c, 108.2 Å³ per formula unit, relative energy 25 meV/atom; a = 16.007 Å, b = 10.818 Å, c = 5.250 Å, β = 107.8 °
   Lu: 8 O at 2.13–2.77 Å
   W: 6 O at 1.79–2.77 Å
   O: 2 to 4 Lu at 2.13–2.77 Å, 0 to 2 W at 1.79–2.77 Å

b) P2/c, 106.2 Å³ per formula unit, relative energy 0 meV/atom; a = 7.503 Å, b = 5.244 Å, c = 11.169 Å, β = 104.8 °
   Lu: 7 to 8 O at 2.19–2.48 Å
   W: 6 O at 1.83–2.06 Å
   O: 1 W at 1.83–2.06 Å, 2 to 3 Lu at 2.19–2.48 Å

c) P2_12_12_1, 110.9 Å³ per formula unit, relative energy 29 meV/atom; a = 5.126 Å, b = 8.894 Å, c = 9.728 Å
   Lu: 7 to 8 O at 2.18–3.14 Å
   W: 6 O at 1.84–2.01 Å
   O: 1 W at 1.84–2.01 Å, 2 to 3 Lu at 2.18–3.14 Å

## Polymorphs of MgLu6WO12 (±3 kcal/mol)

a) P1, 251.9 Å³ per formula unit, relative energy 46.4 kcal/mol
   Lu: 7 O at 2.11–3.14 Å
   Mg: 6 O at 1.95–2.50 Å
   W: 6 O at 1.96–2.23 Å
   O: 0 to 1 W at 1.96–2.23 Å, 3 to 4 Lu at 2.11–3.14 Å, 0 to 1 Mg at 1.95–2.50 Å
b) P-1, 260.1 Å³ per formula unit, relative energy 0.0 kcal/mol
   Lu: 6 O at 2.18–2.35 Å
   Mg: 6 O at 2.06–2.07 Å
   W: 6 O at 2.04–2.09 Å
   O: 0 to 1 W at 2.04–2.09 Å, 3 Lu at 2.18–2.35 Å, 0 to 1 Mg at 2.06–2.07 Å
c) P1, 246.4 Å³ per formula unit, relative energy 34.7 kcal/mol
   Lu: 7 O at 2.15–2.88 Å
   Mg: 6 O at 2.08–2.13 Å
   W: 6 O at 2.00–2.09 Å
   O: 0 to 1 W at 2.00–2.09 Å, 3 to 4 Lu at 2.15–2.88 Å, 0 to 1 Mg at 2.08–2.13 Å

## Crystal structures (±1.5 kcal/mol per atom)

### Y9Lu3Al20O48
Space group C2 (No. 5), 160 atoms in the conventional cell
Cell: a = 16.882 Å, b = 11.939 Å, c = 11.932 Å, β = 134.96 °
Y ×2; neighbours 8 O at 2.30–2.43 Å
Y ×4; neighbours 8 O at 2.30–2.42 Å
Y ×4; neighbours 8 O at 2.30–2.43 Å
Y ×2; neighbours 8 O at 2.30–2.43 Å
Y ×2; neighbours 8 O at 2.30–2.42 Å
Y ×4; neighbours 8 O at 2.30–2.43 Å
Lu ×4; neighbours 8 O at 2.27–2.41 Å
Lu ×2; neighbours 8 O at 2.27–2.41 Å
Al ×4; neighbours 6 O at 1.91 Å
Al ×4; neighbours 6 O at 1.92 Å
Al ×4; neighbours 6 O at 1.91 Å
Al ×4; neighbours 6 O at 1.91 Å
Al ×4; neighbours 4 O at 1.76 Å
Al ×2; neighbours 4 O at 1.76 Å
Al ×2; neighbours 4 O at 1.76 Å
Al ×4; neighbours 4 O at 1.76 Å
Al ×4; neighbours 4 O at 1.76 Å
Al ×2; neighbours 4 O at 1.76 Å
Al ×2; neighbours 4 O at 1.76 Å
Al ×4; neighbours 4 O at 1.76 Å
O ×4; neighbours 2 Al at 1.76–1.92 Å, 1 Lu at 2.27 Å, 1 Y at 2.42 Å
O ×4; neighbours 2 Al at 1.76–1.92 Å, 1 Lu at 2.28 Å, 1 Y at 2.42 Å
O ×4; neighbours 2 Al at 1.76–1.91 Å, 2 Lu at 2.27–2.41 Å
O ×4; neighbours 2 Al at 1.76–1.92 Å, 1 Y at 2.30 Å, 1 Lu at 2.41 Å
O ×4; neighbours 2 Al at 1.76–1.92 Å, 2 Y at 2.30–2.42 Å
O ×4; neighbours 2 Al at 1.76–1.92 Å, 1 Y at 2.31 Å, 1 Lu at 2.40 Å
O ×4; neighbours 2 Al at 1.76–1.92 Å, 2 Y at 2.30–2.42 Å
O ×4; neighbours 2 Al at 1.76–1.92 Å, 2 Y at 2.30–2.43 Å
O ×4; neighbours 2 Al at 1.76–1.92 Å, 2 Y at 2.30–2.43 Å
O ×4; neighbours 2 Al at 1.76–1.92 Å, 2 Y at 2.30–2.43 Å
O ×4; neighbours 2 Al at 1.76–1.92 Å, 2 Y at 2.30–2.42 Å
O ×4; neighbours 2 Al at 1.76–1.92 Å, 2 Y at 2.30–2.42 Å
O ×4; neighbours 2 Al at 1.76–1.92 Å, 2 Y at 2.30–2.42 Å
O ×4; neighbours 2 Al at 1.76–1.92 Å, 2 Y at 2.30–2.42 Å
O ×4; neighbours 2 Al at 1.76–1.92 Å, 2 Y at 2.30–2.42 Å
O ×4; neighbours 2 Al at 1.76–1.92 Å, 2 Y at 2.30–2.43 Å
O ×4; neighbours 2 Al at 1.76–1.92 Å, 2 Y at 2.30–2.42 Å
O ×4; neighbours 2 Al at 1.76–1.92 Å, 2 Y at 2.30–2.43 Å
O ×4; neighbours 2 Al at 1.76–1.92 Å, 1 Lu at 2.28 Å, 1 Y at 2.42 Å
O ×4; neighbours 2 Al at 1.76–1.92 Å, 2 Y at 2.30–2.42 Å
O ×4; neighbours 2 Al at 1.76–1.91 Å, 1 Lu at 2.27 Å, 1 Y at 2.43 Å
O ×4; neighbours 2 Al at 1.76–1.91 Å, 2 Lu at 2.27–2.41 Å
O ×4; neighbours 2 Al at 1.76–1.92 Å, 1 Y at 2.30 Å, 1 Lu at 2.40 Å
O ×4; neighbours 2 Al at 1.76–1.92 Å, 1 Y at 2.31 Å, 1 Lu at 2.40 Å
Volume 850.9 Å³ per formula unit, formation energy -6884 kcal/mol

### Ti2IrPd
Space group Amm2 (No. 38), 8 atoms in the conventional cell
Cell: a = 2.923 Å, b = 6.059 Å, c = 6.784 Å
Ti ×4; neighbours 4 Pd at 2.65–2.78 Å, 4 Ir at 2.67–2.75 Å, 6 Ti at 2.77–3.40 Å
Ir ×2; neighbours 8 Ti at 2.67–2.75 Å, 2 Ir at 2.92 Å, 3 Pd at 2.99–3.06 Å
Pd ×2; neighbours 8 Ti at 2.65–2.78 Å, 2 Pd at 2.92 Å, 3 Ir at 2.99–3.06 Å
Volume 60.1 Å³ per formula unit, formation energy -65 kcal/mol

### LuPdAl
Space group P-62m (No. 189), 9 atoms in the conventional cell
Cell: a = 7.196 Å, c = 3.752 Å
Lu ×3; neighbours 5 Pd at 2.87–2.97 Å, 6 Al at 3.08–3.20 Å, 6 Lu at 3.75 Å
Al ×3; neighbours 4 Pd at 2.59–2.76 Å, 6 Lu at 3.08–3.20 Å
Pd ×1; neighbours 6 Al at 2.59 Å, 3 Lu at 2.97 Å
Pd ×2; neighbours 3 Al at 2.76 Å, 6 Lu at 2.87 Å
Volume 56.1 Å³ per formula unit, formation energy -63 kcal/mol
Same arrangement of atoms: ErPdZn, YPdAl

### KCuPO4
Space group Pbca (No. 61), 56 atoms in the conventional cell
Cell: a = 6.703 Å, b = 6.712 Å, c = 17.803 Å
K ×8; neighbours 7 O at 2.61–3.25 Å
Cu ×8; neighbours 4 O at 1.92–1.97 Å
P ×8; neighbours 4 O at 1.50–1.59 Å
O ×8; neighbours 1 P at 1.54 Å, 1 Cu at 1.92 Å, 2 K at 2.84–2.93 Å
O ×8; neighbours 1 P at 1.55 Å, 1 Cu at 1.92 Å, 1 K at 2.69 Å
O ×8; neighbours 1 P at 1.59 Å, 2 Cu at 1.94–1.97 Å, 1 K at 2.97 Å
O ×8; neighbours 1 P at 1.50 Å, 3 K at 2.61–3.25 Å
Volume 100.1 Å³ per formula unit, formation energy -343 kcal/mol

### Na2TbO3
Space group C2/c (No. 15), 48 atoms in the conventional cell
Cell: a = 5.755 Å, b = 9.985 Å, c = 11.087 Å, β = 100.19 °
Na ×4; neighbours 6 O at 2.41 Å
Na ×8; neighbours 6 O at 2.38–2.59 Å
Na ×4; neighbours 6 O at 2.33–2.55 Å
Tb ×4; neighbours 6 O at 2.17–2.19 Å
Tb ×4; neighbours 6 O at 2.17 Å
O ×8; neighbours 2 Tb at 2.18 Å, 4 Na at 2.33–2.48 Å
O ×8; neighbours 2 Tb at 2.17 Å, 4 Na at 2.38–2.59 Å
O ×8; neighbours 2 Tb at 2.17 Å, 4 Na at 2.38–2.57 Å
Volume 78.4 Å³ per formula unit, formation energy -359 kcal/mol

### ThZr2
Space group P-3m1 (No. 164), 3 atoms in the conventional cell
Cell: a = 3.332 Å, c = 8.085 Å
Th ×1; neighbours 6 Th at 3.33 Å, 12 Zr at 3.40–4.76 Å
Zr ×2; neighbours 9 Zr at 3.14–3.33 Å, 6 Th at 3.40–4.76 Å
Volume 77.7 Å³ per formula unit, formation energy 9 kcal/mol

## Lu2ZnR (Fm-3m), R = Al, Ga and Tl (±1.2 kcal/mol per atom)

- Lu2ZnAl: a 6.976 Å, formation energy -37 kcal/mol
- Lu2ZnGa: a 6.922 Å, formation energy -47 kcal/mol
- Lu2ZnTl: a 7.186 Å, formation energy -35 kcal/mol

## Polymorphs of Lu2Zn17 (±12 kJ/mol)

A) P6_3/mmc, 295.9 Å³ per formula unit, energy above the lowest 0.7 kJ/mol; a = 8.873 Å, c = 8.679 Å
   Lu (0.000, 0.000, 0.250): 18 Zn at 3.08–3.42 Å, 2 Lu at 4.34 Å
   Lu (0.333, 0.667, 0.750): 20 Zn at 3.04–3.36 Å
   Zn (0.333, 0.667, 0.400): 13 Zn at 2.61–2.97 Å, 1 Lu at 3.04 Å
   Zn (0.500, 0.500, 0.500): 10 Zn at 2.58–2.70 Å, 2 Lu at 3.36 Å
   Zn (0.329, 0.364, 0.250): 10 Zn at 2.58–2.97 Å, 2 Lu at 3.08–3.15 Å
   Zn (0.162, 0.838, 0.521): 9 Zn at 2.51–2.84 Å, 3 Lu at 3.18–3.42 Å
B) R-3m, 295.6 Å³ per formula unit, energy above the lowest 0.0 kJ/mol; a = 8.869 Å, c = 13.021 Å
   Lu (0.333, 0.667, 0.332): 19 Zn at 3.05–3.41 Å, 1 Lu at 4.30 Å
   Zn (0.172, 0.343, 0.181): 9 Zn at 2.51–2.84 Å, 3 Lu at 3.16–3.41 Å
   Zn (0.333, 0.667, 0.767): 13 Zn at 2.62–2.96 Å, 1 Lu at 3.05 Å
   Zn (0.833, 0.667, 0.167): 10 Zn at 2.56–2.70 Å, 2 Lu at 3.37 Å
   Zn (0.700, 0.000, 0.000): 10 Zn at 2.56–2.96 Å, 2 Lu at 3.12 Å